# Relaxed crystal structure (computed, ±0.7 kcal/mol per atom)

Li3Mn2P7O21
Space group P-1 (No. 2), 66 atoms in the conventional cell
Cell: a = 6.658 Å, b = 6.940 Å, c = 19.794 Å, α = 90.94 °, β = 96.97 °, γ = 113.02 °
Li ×2 at 0.2342 0.7548 0.7390
Li ×2 at 0.4299 0.1948 0.5898
Li ×2 at 0.9973 0.8667 0.8602
Mn ×2 at 0.5653 0.7419 0.6258
Mn ×2 at 0.4575 0.1654 0.8835
P ×2 at 0.2761 0.7277 0.9608
P ×2 at 0.1874 0.7831 0.5129
P ×2 at 0.0195 0.7124 0.0719
P ×2 at 0.1147 0.4804 0.4018
P ×2 at 0.0074 0.0503 0.7160
P ×2 at 0.3784 0.8720 0.2664
P ×2 at 0.4274 0.4150 0.7511
O ×2 at 0.0749 0.7381 0.9947
O ×2 at 0.9567 0.6819 0.5412
O ×2 at 0.2726 0.8390 0.8967
O ×2 at 0.0440 0.5826 0.6611
O ×2 at 0.2063 0.4871 0.9394
O ×2 at 0.0334 0.1108 0.9063
O ×2 at 0.1172 0.6942 0.4347
O ×2 at 0.2642 0.0130 0.5164
O ×2 at 0.1236 0.8243 0.2542
O ×2 at 0.4815 0.7920 0.0095
O ×2 at 0.0571 0.9221 0.7698
O ×2 at 0.2285 0.2385 0.7018
O ×2 at 0.3333 0.6832 0.5453
O ×2 at 0.1940 0.6622 0.1125
O ×2 at 0.3520 0.5179 0.3981
O ×2 at 0.3898 0.3860 0.8231
O ×2 at 0.4796 0.9706 0.3370
O ×2 at 0.4936 0.9870 0.2105
O ×2 at 0.1063 0.0567 0.3512
O ×2 at 0.4648 0.6219 0.7231
O ×2 at 0.3683 0.6392 0.2626
Volume 416.8 Å³ per formula unit, formation energy -1874 kcal/mol